Relaxed crystal structure (calculated, machine-learned potential, ±0.7 kcal/mol per atom)

### RuS3Cl8
Space group P-1 (No. 2), 24 atoms in the conventional cell
Cell: a = 7.713 Å, b = 7.941 Å, c = 10.613 Å, α = 104.17 °, β = 98.14 °, γ = 108.59 °
Ru ×2 at 0.8882 0.8421 0.8324; neighbours 3 S at 2.23–2.27 Å, 3 Cl at 2.38–2.45 Å
S ×2 at 0.0240 0.3801 0.2832; neighbours 2 Cl at 2.04–2.05 Å, 1 Ru at 2.24 Å
S ×2 at 0.6658 0.7996 0.6557; neighbours 2 Cl at 2.03 Å, 1 Ru at 2.23 Å
S ×2 at 0.6740 0.6561 0.9152; neighbours 2 Cl at 2.04 Å, 1 Ru at 2.27 Å
Cl ×2 at 0.8773 0.1258 0.9734; neighbours 2 Ru at 2.41–2.45 Å
Cl ×2 at 0.5248 0.2368 0.0393; neighbours 1 S at 2.04 Å
Cl ×2 at 0.5015 0.5737 0.2389; neighbours 1 S at 2.04 Å
Cl ×2 at 0.5149 0.9619 0.7081; neighbours 1 S at 2.03 Å
Cl ×2 at 0.1393 0.0423 0.7696; neighbours 1 Ru at 2.38 Å
Cl ×2 at 0.2153 0.5476 0.4598; neighbours 1 S at 2.05 Å
Cl ×2 at 0.0388 0.5763 0.1884; neighbours 1 S at 2.04 Å
Cl ×2 at 0.2263 0.0941 0.4852; neighbours 1 S at 2.04 Å
Volume 290.0 Å³ per formula unit, formation energy -113 kcal/mol